Crystal structures (calculated, ±0.05 eV/atom)

### BaCoO3
Space group Pm-3m (No. 221), 5 atoms in the conventional cell
Cell: a = 3.915 Å
Ba ×1; neighbours 12 O at 2.77 Å
Co ×1; neighbours 6 O at 1.96 Å
O ×3; neighbours 2 Co at 1.96 Å, 4 Ba at 2.77 Å
Volume 60.0 Å³ per formula unit, formation energy -1.841 eV/atom

### BaEr4Si5O17
Space group P2_1/m (No. 11), 54 atoms in the conventional cell
Cell: a = 5.496 Å, b = 19.652 Å, c = 6.830 Å, β = 106.52 °
Ba ×2; neighbours 12 O at 2.67–3.62 Å
Er ×4; neighbours 6 O at 2.20–2.32 Å
Er ×4; neighbours 6 O at 2.18–2.36 Å
Si ×2; neighbours 4 O at 1.62–1.64 Å
Si ×4; neighbours 4 O at 1.60–1.68 Å
Si ×4; neighbours 4 O at 1.60–1.64 Å
O ×2; neighbours 1 Si at 1.62 Å, 2 Er at 2.28 Å, 1 Ba at 2.91 Å
O ×2; neighbours 1 Si at 1.62 Å, 2 Er at 2.36 Å, 1 Ba at 2.94 Å
O ×4; neighbours 2 Si at 1.64–1.68 Å, 1 Ba at 3.06 Å
O ×4; neighbours 1 Si at 1.60 Å, 1 Er at 2.19 Å, 2 Ba at 2.67–3.62 Å
O ×4; neighbours 1 Si at 1.62 Å, 2 Er at 2.20–2.29 Å
O ×4; neighbours 1 Si at 1.63 Å, 2 Er at 2.26–2.32 Å, 1 Ba at 3.46 Å
O ×4; neighbours 1 Si at 1.60 Å, 1 Er at 2.18 Å, 1 Ba at 2.80 Å
O ×4; neighbours 1 Si at 1.62 Å, 2 Er at 2.23 Å
O ×2; neighbours 2 Si at 1.62 Å
O ×4; neighbours 1 Si at 1.64 Å, 2 Er at 2.23 Å
Volume 353.6 Å³ per formula unit, formation energy -3.596 eV/atom

### LiPtGe2
Space group Imm2 (No. 44), 8 atoms in the conventional cell
Cell: a = 4.041 Å, b = 6.206 Å, c = 5.314 Å
Li ×2; neighbours 4 Pt at 2.67–3.23 Å, 8 Ge at 2.76–3.06 Å
Ge ×4; neighbours 1 Ge at 2.45 Å, 3 Pt at 2.46–2.59 Å, 4 Li at 2.76–3.06 Å
Pt ×2; neighbours 6 Ge at 2.46–2.59 Å, 4 Li at 2.67–3.23 Å
Volume 66.6 Å³ per formula unit, formation energy -0.283 eV/atom

### Na3CrP8O23
Space group P4_132 (No. 213), 140 atoms in the conventional cell
Cell: a = 11.844 Å
Na ×12; neighbours 6 O at 2.34–2.49 Å
Cr ×4; neighbours 6 O at 1.96 Å
P ×24; neighbours 4 O at 1.47–1.61 Å
P ×8; neighbours 4 O at 1.46–1.56 Å
O ×8; neighbours 1 P at 1.46 Å, 3 Na at 2.49 Å
O ×24; neighbours 1 P at 1.47 Å, 2 Na at 2.34–2.39 Å
O ×12; neighbours 2 P at 1.59 Å
O ×24; neighbours 2 P at 1.56–1.61 Å
O ×24; neighbours 1 P at 1.49 Å, 1 Cr at 1.96 Å
Volume 415.4 Å³ per formula unit, formation energy -2.470 eV/atom

### BaCeEuHfO6
Space group F-43m (No. 216), 40 atoms in the conventional cell
Cell: a = 8.533 Å
Ba ×4; neighbours 12 O at 3.02 Å
Ce ×4; neighbours 6 O at 2.20 Å
Eu ×4; neighbours 12 O at 3.02 Å
Hf ×4; neighbours 6 O at 2.07 Å
O ×24; neighbours 1 Hf at 2.07 Å, 1 Ce at 2.20 Å, 2 Ba at 3.02 Å, 2 Eu at 3.02 Å
Volume 155.4 Å³ per formula unit, formation energy -3.534 eV/atom

### FePtSb
Space group P2_1/m (No. 11), 12 atoms in the conventional cell
Cell: a = 7.441 Å, b = 4.335 Å, c = 7.581 Å, β = 118.91 °
Fe ×2; neighbours 1 Fe at 2.55 Å, 6 Pt at 2.65–2.90 Å, 6 Sb at 2.84–3.47 Å
Fe ×2; neighbours 3 Fe at 2.55–2.60 Å, 4 Sb at 2.68–2.91 Å, 4 Pt at 2.75–2.92 Å
Sb ×2; neighbours 4 Pt at 2.63–3.06 Å, 4 Fe at 2.84–2.98 Å, 1 Sb at 2.99 Å
Sb ×2; neighbours 4 Pt at 2.65–2.86 Å, 6 Fe at 2.68–3.47 Å, 1 Sb at 2.99 Å
Pt ×2; neighbours 4 Sb at 2.63–2.86 Å, 4 Fe at 2.69–2.92 Å, 3 Pt at 2.87–3.16 Å
Pt ×2; neighbours 6 Fe at 2.65–2.90 Å, 4 Sb at 2.66–3.06 Å, 1 Pt at 3.16 Å
Volume 53.5 Å³ per formula unit, formation energy -0.086 eV/atom